## Crystal structures (computed, ±0.07 eV per atom)

K2NaMoO3F3
Space group Fmm2 (No. 42), 40 atoms in the conventional cell
Cell: a = 8.165 Å, b = 8.379 Å, c = 8.508 Å
K ×8; neighbours 6 O at 2.81–3.20 Å, 6 F at 2.89–3.01 Å
Na ×4; neighbours 3 F at 2.19 Å, 3 O at 2.33–2.39 Å
Mo ×4; neighbours 3 O at 1.74–1.79 Å, 3 F at 1.99–2.19 Å
O ×8; neighbours 1 Mo at 1.79 Å, 1 Na at 2.33 Å, 4 K at 2.81–3.20 Å
O ×4; neighbours 1 Mo at 1.74 Å, 1 Na at 2.39 Å, 4 K at 2.94 Å
F ×8; neighbours 1 Mo at 1.99 Å, 1 Na at 2.20 Å, 4 K at 2.89–3.01 Å
F ×4; neighbours 1 Mo at 2.19 Å, 1 Na at 2.19 Å, 4 K at 2.92 Å
Volume 145.5 Å³ per formula unit, formation energy -25.53 eV per formula unit

---

MgTh4
Space group Fd-3m (No. 227), 40 atoms in the conventional cell
Cell: a = 11.323 Å
Th ×32; neighbours 1 Mg at 2.87 Å, 12 Th at 3.33–4.68 Å
Mg ×8; neighbours 4 Th at 2.87 Å
Volume 181.5 Å³ per formula unit, formation energy 4.56 eV per formula unit
Same arrangement of atoms: Pr4Os, Lu4Fe, Dy4Ir, Ho4Co

---

MgCu3Ti2Nb2O12
Space group Cm (No. 8), 40 atoms in the conventional cell
Cell: a = 10.486 Å, b = 7.522 Å, c = 7.475 Å, β = 134.18 °
Mg ×2; neighbours 6 O at 2.00–2.29 Å
Ti ×4; neighbours 6 O at 1.80–2.15 Å
Nb ×4; neighbours 6 O at 1.88–2.09 Å
Cu ×2; neighbours 4 O at 2.12–2.14 Å
Cu ×2; neighbours 4 O at 2.08–2.11 Å
Cu ×2; neighbours 4 O at 1.95–2.00 Å
O ×2; neighbours 1 Cu at 1.95 Å, 1 Mg at 2.00 Å, 2 Ti at 2.06 Å
O ×4; neighbours 1 Ti at 1.80 Å, 1 Cu at 2.08 Å, 1 Nb at 2.09 Å
O ×4; neighbours 1 Nb at 1.88 Å, 1 Cu at 2.11 Å, 1 Ti at 2.15 Å, 1 Mg at 2.29 Å
O ×4; neighbours 1 Nb at 1.95 Å, 1 Ti at 2.03 Å, 1 Cu at 2.14 Å, 1 Mg at 2.25 Å
O ×2; neighbours 1 Cu at 1.97 Å, 2 Nb at 1.99 Å
O ×2; neighbours 1 Cu at 2.00 Å, 2 Nb at 2.04 Å, 1 Mg at 2.26 Å
O ×4; neighbours 1 Ti at 1.89 Å, 1 Nb at 1.97 Å, 1 Cu at 2.12 Å
O ×2; neighbours 2 Ti at 1.95 Å, 1 Cu at 1.95 Å
Volume 211.4 Å³ per formula unit, formation energy -47.44 eV per formula unit

---

MgAl4Cr2O10
Space group Amm2 (No. 38), 34 atoms in the conventional cell
Cell: a = 9.454 Å, b = 3.645 Å, c = 9.555 Å
Mg ×2; neighbours 7 O at 2.13–2.27 Å
Al ×4; neighbours 5 O at 1.75–1.94 Å
Al ×4; neighbours 6 O at 1.78–2.15 Å
Cr ×2; neighbours 6 O at 1.86–1.96 Å
Cr ×2; neighbours 6 O at 1.89–2.11 Å
O ×4; neighbours 2 Al at 1.91–1.96 Å, 1 Cr at 1.95 Å, 2 Mg at 2.24 Å
O ×4; neighbours 2 Al at 1.87 Å, 1 Cr at 1.96 Å, 1 Mg at 2.13 Å
O ×2; neighbours 2 Al at 1.94 Å, 2 Cr at 1.98 Å
O ×2; neighbours 2 Cr at 1.86 Å, 2 Al at 2.15 Å, 1 Mg at 2.27 Å
O ×4; neighbours 3 Al at 1.92 Å, 1 Cr at 2.11 Å
O ×4; neighbours 2 Al at 1.75–1.78 Å, 1 Cr at 1.89 Å
Volume 164.6 Å³ per formula unit, formation energy -50.29 eV per formula unit

---

LiV2H2P4O16
Space group Cc (No. 9), 100 atoms in the conventional cell
Cell: a = 9.596 Å, b = 15.587 Å, c = 7.593 Å, β = 113.48 °
Li ×4; neighbours 5 O at 1.88–2.12 Å
V ×4; neighbours 6 O at 1.82–2.02 Å
V ×4; neighbours 6 O at 1.73–2.02 Å
P ×4; neighbours 4 O at 1.50–1.54 Å
P ×4; neighbours 4 O at 1.49–1.61 Å
P ×4; neighbours 4 O at 1.49–1.62 Å
P ×4; neighbours 4 O at 1.52–1.54 Å
H ×4; neighbours 1 O at 1.01 Å
H ×4; neighbours 1 O at 1.01 Å
O ×4; neighbours 1 H at 1.01 Å, 1 P at 1.52 Å
O ×4; neighbours 1 P at 1.54 Å, 1 V at 1.83 Å
O ×4; neighbours 1 P at 1.52 Å, 1 V at 1.94 Å
O ×4; neighbours 1 P at 1.51 Å, 1 V at 1.95 Å
O ×4; neighbours 1 P at 1.53 Å, 1 V at 1.96 Å, 1 Li at 2.02 Å
O ×4; neighbours 1 P at 1.54 Å, 1 V at 1.82 Å
O ×4; neighbours 1 P at 1.50 Å, 1 V at 1.92 Å
O ×4; neighbours 1 P at 1.53 Å, 1 Li at 2.00 Å, 1 V at 2.02 Å
O ×4; neighbours 1 P at 1.49 Å, 1 Li at 2.12 Å
O ×4; neighbours 1 H at 1.01 Å, 1 P at 1.52 Å
O ×4; neighbours 1 P at 1.61 Å, 1 V at 1.75 Å
O ×4; neighbours 1 P at 1.49 Å, 1 Li at 1.88 Å
O ×4; neighbours 1 P at 1.54 Å, 1 V at 1.86 Å
O ×4; neighbours 1 P at 1.54 Å, 1 V at 1.89 Å
O ×4; neighbours 1 P at 1.52 Å, 1 V at 2.02 Å, 1 Li at 2.08 Å
O ×4; neighbours 1 P at 1.62 Å, 1 V at 1.73 Å
Volume 260.4 Å³ per formula unit, formation energy -56.30 eV per formula unit

---

AcIn3
Space group P6_3/mmc (No. 194), 8 atoms in the conventional cell
Cell: a = 7.134 Å, c = 5.047 Å
Ac ×2; neighbours 12 In at 3.42–3.58 Å, 8 Ac at 4.83–5.05 Å
In ×6; neighbours 6 In at 3.11–3.15 Å, 4 Ac at 3.42–3.58 Å
Volume 111.2 Å³ per formula unit, formation energy -2.16 eV per formula unit
Same arrangement of atoms: PmCu3, EuAg3, CeHg3

---

NaVCSO7
Space group P1 (No. 1), 22 atoms in the conventional cell
Cell: a = 4.775 Å, b = 6.237 Å, c = 9.090 Å, α = 89.35 °, β = 86.42 °, γ = 85.82 °
Na ×1; neighbours 6 O at 2.39–2.71 Å
Na ×1; neighbours 6 O at 2.33–3.04 Å
V ×1; neighbours 6 O at 1.89–2.08 Å, 1 C at 2.39 Å
V ×1; neighbours 6 O at 1.91–2.08 Å, 1 C at 2.38 Å
C ×1; neighbours 3 O at 1.23–1.33 Å, 1 V at 2.38 Å
C ×1; neighbours 3 O at 1.23–1.33 Å, 1 V at 2.39 Å
S ×1; neighbours 4 O at 1.46–1.48 Å
S ×1; neighbours 4 O at 1.46–1.48 Å
O ×1; neighbours 1 C at 1.23 Å, 2 Na at 2.39–2.71 Å
O ×1; neighbours 1 C at 1.23 Å, 2 Na at 2.35–2.76 Å
O ×1; neighbours 1 C at 1.31 Å, 1 V at 2.03 Å, 2 Na at 2.33–2.55 Å
O ×1; neighbours 1 C at 1.32 Å, 1 V at 2.05 Å, 2 Na at 2.42 Å
O ×1; neighbours 1 C at 1.33 Å, 1 V at 1.91 Å, 1 Na at 2.54 Å
O ×1; neighbours 1 C at 1.33 Å, 1 V at 1.89 Å
O ×1; neighbours 1 S at 1.47 Å, 1 V at 1.99 Å
O ×1; neighbours 1 S at 1.47 Å, 1 V at 2.00 Å, 1 Na at 3.04 Å
O ×1; neighbours 1 S at 1.48 Å, 1 V at 2.02 Å, 1 Na at 2.44 Å
O ×1; neighbours 1 S at 1.48 Å, 1 V at 2.01 Å, 1 Na at 2.43 Å
O ×1; neighbours 1 S at 1.46 Å, 1 V at 2.01 Å
O ×1; neighbours 1 S at 1.46 Å, 1 V at 2.03 Å
O ×1; neighbours 1 S at 1.47 Å, 1 V at 2.08 Å
O ×1; neighbours 1 S at 1.47 Å, 1 V at 2.08 Å
Volume 134.7 Å³ per formula unit, formation energy -20.79 eV per formula unit

---

LiMnF3
Space group Pnma (No. 62), 20 atoms in the conventional cell
Cell: a = 5.777 Å, b = 8.149 Å, c = 5.099 Å
Li ×4; neighbours 4 F at 1.82–2.05 Å
Mn ×4; neighbours 6 F at 2.07–2.19 Å
F ×4; neighbours 2 Li at 1.85–2.05 Å, 2 Mn at 2.19 Å
F ×8; neighbours 1 Li at 1.82 Å, 2 Mn at 2.07 Å
Volume 60.0 Å³ per formula unit, formation energy -15.14 eV per formula unit